Crystal structures (computed, ±5 kJ/mol per atom)

### Ti3V2Si3
Space group P6_3/mcm (No. 193), 16 atoms in the conventional cell
Cell: a = 7.304 Å, c = 4.943 Å
Ti ×6 at 0.7540 0.0000 0.2500; neighbours 5 Si at 2.54–2.71 Å, 6 Ti at 3.06–3.11 Å, 4 V at 3.07 Å
V ×4 at 0.3333 0.6667 0.5000; neighbours 2 V at 2.47 Å, 6 Si at 2.55 Å, 6 Ti at 3.07 Å
Si ×6 at 0.3985 0.0000 0.2500; neighbours 5 Ti at 2.54–2.71 Å, 4 V at 2.55 Å
Volume 114.2 Å³ per formula unit, formation energy -578 kJ/mol

---

### BaSn5
Space group P6/mmm (No. 191), 6 atoms in the conventional cell
Cell: a = 5.323 Å, c = 7.076 Å
Ba ×1 at 0.0000 0.0000 0.5000; neighbours 14 Sn at 3.54–3.70 Å, 6 Ba at 5.32 Å
Sn ×4 at 0.6667 0.3333 0.7911; neighbours 7 Sn at 2.96–3.41 Å, 3 Ba at 3.70 Å
Sn ×1 at 0.0000 0.0000 0.0000; neighbours 12 Sn at 3.41 Å, 2 Ba at 3.54 Å
Volume 173.7 Å³ per formula unit, formation energy -203 kJ/mol

---

Crystal structures (±0.05 eV per atom)

### Ag8SnSe6
Space group Pmn2_1 (No. 31), 30 atoms in the conventional cell
Cell: a = 7.903 Å, b = 7.761 Å, c = 10.921 Å
Ag ×2 at 0.5000 0.6226 0.4578
Ag ×2 at 0.5000 0.7219 0.0270
Ag ×4 at 0.8044 0.8380 0.8534
Ag ×4 at 0.8030 0.4596 0.7335
Ag ×4 at 0.2062 0.8974 0.1409
Sn ×2 at 0.5000 0.2478 0.9857
Se ×2 at 0.5000 0.2941 0.5132
Se ×2 at 0.5000 0.8150 0.2576
Se ×2 at 0.5000 0.5037 0.8478
Se ×2 at 0.5000 0.9895 0.8479
Se ×4 at 0.2381 0.2481 0.1135
Volume 334.9 Å³ per formula unit, formation energy -3.26 eV per formula unit

---

### TlC4NS4
Space group P-1 (No. 2), 20 atoms in the conventional cell
Cell: a = 6.042 Å, b = 7.572 Å, c = 9.760 Å, α = 72.51 °, β = 78.68 °, γ = 76.36 °
Tl ×2 at 0.1891 0.7317 0.4597
C ×2 at 0.0170 0.7975 0.8878
C ×2 at 0.6014 0.0003 0.9624
C ×2 at 0.1727 0.6659 0.8729
C ×2 at 0.8277 0.9377 0.9038
S ×2 at 0.6304 0.5178 0.1569
S ×2 at 0.2868 0.3024 0.5847
S ×2 at 0.3277 0.4022 0.2232
S ×2 at 0.3724 0.1932 0.4086
N ×2 at 0.7552 0.1176 0.8567
Volume 205.0 Å³ per formula unit, formation energy 6.20 eV per formula unit

---

### Na4H6P4O15
Space group P-1 (No. 2), 58 atoms in the conventional cell
Cell: a = 6.544 Å, b = 9.959 Å, c = 11.106 Å, α = 104.34 °, β = 101.27 °, γ = 90.91 °
Na ×2 at 0.7537 0.0314 0.4136
Na ×2 at 0.9299 0.7186 0.2401
Na ×2 at 0.5063 0.6578 0.6333
Na ×2 at 0.8161 0.5574 0.8916
P ×2 at 0.4106 0.7761 0.1909
P ×2 at 0.3213 0.6424 0.9119
P ×2 at 0.0319 0.7547 0.7396
P ×2 at 0.2230 0.0209 0.3014
H ×2 at 0.9555 0.8540 0.0319
H ×2 at 0.7268 0.8128 0.0319
H ×2 at 0.9583 0.3412 0.5122
H ×2 at 0.9629 0.4745 0.6226
H ×2 at 0.5446 0.3798 0.6459
H ×2 at 0.3155 0.3948 0.5877
O ×2 at 0.7239 0.3302 0.7832
O ×2 at 0.5541 0.2687 0.9517
O ×2 at 0.7217 0.0908 0.8176
O ×2 at 0.3805 0.1793 0.7274
O ×2 at 0.1804 0.7630 0.8741
O ×2 at 0.1841 0.5282 0.9238
O ×2 at 0.4773 0.6134 0.8310
O ×2 at 0.8727 0.6365 0.7087
O ×2 at 0.1578 0.7640 0.6435
O ×2 at 0.9291 0.8982 0.7844
O ×2 at 0.9028 0.0492 0.6306
O ×2 at 0.5886 0.8901 0.6257
O ×2 at 0.1340 0.2187 0.9591
O ×2 at 0.0331 0.3898 0.5970
O ×2 at 0.4575 0.4100 0.5778
Volume 343.1 Å³ per formula unit, formation energy -60.53 eV per formula unit

---

### CaGeO3
Space group P-1 (No. 2), 30 atoms in the conventional cell
Cell: a = 6.808 Å, b = 6.818 Å, c = 9.375 Å, α = 70.68 °, β = 84.52 °, γ = 77.16 °
Ca ×2 at 0.4331 0.0651 0.6676
Ca ×2 at 0.8989 0.2815 0.3665
Ca ×2 at 0.2716 0.2438 0.9931
Ge ×2 at 0.9091 0.1513 0.7145
Ge ×2 at 0.4447 0.4780 0.3090
Ge ×2 at 0.2263 0.7217 0.0045
O ×2 at 0.2417 0.0313 0.2435
O ×2 at 0.6237 0.0950 0.0646
O ×2 at 0.1028 0.0932 0.5942
O ×2 at 0.5467 0.2246 0.4167
O ×2 at 0.8850 0.3607 0.1145
O ×2 at 0.3586 0.4806 0.1344
O ×2 at 0.3701 0.3737 0.7296
O ×2 at 0.9779 0.1969 0.8764
O ×2 at 0.2229 0.5909 0.3957
Volume 66.7 Å³ per formula unit, formation energy -13.30 eV per formula unit

---

### TlBa2Cu2AlO7
Space group P2 (No. 3), 13 atoms in the conventional cell
Cell: a = 3.886 Å, b = 3.880 Å, c = 11.931 Å, β = 96.06 °
Ba ×2 at 0.5748 0.4830 0.2175
Al ×1 at 0.5000 0.6193 0.5000
Tl ×1 at 0.0000 0.9196 0.0000
Cu ×2 at 0.1060 0.0016 0.3810
O ×2 at 0.0576 0.0049 0.1737
O ×2 at 0.1599 0.4921 0.3967
O ×2 at 0.6225 0.9482 0.3988
O ×1 at 0.5000 0.6008 0.0000
Volume 178.9 Å³ per formula unit, formation energy -24.85 eV per formula unit

---

### C
Space group Im-3m (No. 229), 16 atoms in the conventional cell
Cell: a = 4.856 Å
C ×16 at 0.3374 0.6626 0.3374
Volume 7.2 Å³ per formula unit, formation energy 0.74 eV per formula unit